# Mixtures of solids and their lowest-energy products at 0 K (computed, machine-learned potential)

PdS2 + 2 Ca → Pd + 2 CaS   -8.87 ± 0.17 eV
3 ReSe2 + 4 Pr → 3 Re + 2 Pr2Se3   -18.11 ± 0.5 eV
CdI2 + YI3: no products of lower energy found